# Crystal structures (calculated, ±0.05 eV per atom)

### Tb2Sn2O7
Space group Fd-3m (No. 227), 88 atoms in the conventional cell
Cell: a = 10.381 Å
Tb ×16; neighbours 8 O at 2.25–2.50 Å
Sn ×16; neighbours 6 O at 2.04 Å
O ×8; neighbours 4 Tb at 2.25 Å
O ×48; neighbours 2 Sn at 2.04 Å, 2 Tb at 2.50 Å
Volume 139.9 Å³ per formula unit, formation energy -32.32 eV per formula unit
Same arrangement of atoms: Y2Pt2O7, Sm2Ru2O7, Bi2Zr2O7, Y2Sn2O7

---

### HfTaB4
Space group P6/mmm (No. 191), 6 atoms in the conventional cell
Cell: a = 3.109 Å, c = 6.760 Å
Hf ×1; neighbours 12 B at 2.49 Å, 6 Hf at 3.11 Å, 2 Ta at 3.38 Å
Ta ×1; neighbours 12 B at 2.44 Å, 6 Ta at 3.11 Å, 2 Hf at 3.38 Å
B ×4; neighbours 3 B at 1.80 Å, 3 Ta at 2.44 Å, 3 Hf at 2.49 Å
Volume 56.6 Å³ per formula unit, formation energy -5.40 eV per formula unit
Same arrangement of atoms: ZrTiB4, TiVB4, TaCrB4, TiMoB4

---

### Al4CrS8
Space group F-43m (No. 216), 52 atoms in the conventional cell
Cell: a = 9.818 Å
Al ×16; neighbours 6 S at 2.31–2.54 Å
Cr ×4; neighbours 4 S at 2.26 Å
S ×16; neighbours 1 Cr at 2.26 Å, 3 Al at 2.54 Å
S ×16; neighbours 3 Al at 2.31 Å
Volume 236.6 Å³ per formula unit, formation energy -13.06 eV per formula unit
Same arrangement of atoms: MgTi4S8, ZnV4S8, MgV4S8

---

### Sr3CaMn3TiO10
Space group P1 (No. 1), 144 atoms in the conventional cell
Cell: a = 10.885 Å, b = 10.998 Å, c = 17.587 Å, α = 108.14 °, β = 107.83 °, γ = 90.08 °
Sr: neighbours 9 O at 2.33–3.21 Å
Ca: neighbours 8 to 9 O at 2.23–3.12 Å
Ti: neighbours 6 O at 1.83–2.19 Å
Mn: neighbours 4 to 6 O at 1.83–2.38 Å
O: neighbours 0 to 2 Mn at 1.83–2.38 Å, 0 to 4 Sr at 2.33–3.21 Å, 0 to 2 Ti at 1.83–2.19 Å, 0 to 4 Ca at 2.23–3.12 Å
Volume 236.7 Å³ per formula unit, formation energy -50.53 eV per formula unit